## Relaxed crystal structures (calculated, ±0.05 eV/atom)

Yb4Mn2Sn5
Space group C2/m (No. 12), 22 atoms in the conventional cell
Cell: a = 16.737 Å, b = 4.570 Å, c = 7.599 Å, β = 106.42 °
Yb ×4 at 0.4225 0.5000 0.1415
Yb ×4 at 0.3501 0.5000 0.5686
Mn ×4 at 0.2764 0.0000 0.8894
Sn ×4 at 0.4326 0.0000 0.8400
Sn ×4 at 0.3078 0.0000 0.2675
Sn ×2 at 0.0000 0.5000 0.5000
Volume 278.7 Å³ per formula unit, formation energy -0.564 eV/atom

Fe5O2F8
Space group P-1 (No. 2), 30 atoms in the conventional cell
Cell: a = 4.719 Å, b = 7.838 Å, c = 9.908 Å, α = 71.02 °, β = 87.65 °, γ = 88.89 °
Fe ×2 at 0.5162 0.7006 0.8921
Fe ×2 at 0.4932 0.9000 0.3071
Fe ×1 at 0.5000 0.5000 0.5000
Fe ×2 at 0.0348 0.3913 0.7852
Fe ×2 at 0.9726 0.8070 0.6128
Fe ×1 at 0.0000 0.0000 0.0000
O ×2 at 0.3132 0.3286 0.6757
O ×2 at 0.3137 0.1231 0.2751
F ×2 at 0.1852 0.2497 0.9709
F ×2 at 0.2081 0.0425 0.5805
F ×2 at 0.1892 0.4501 0.3691
F ×2 at 0.1891 0.6223 0.7859
F ×2 at 0.1998 0.8290 0.1850
F ×2 at 0.3015 0.9548 0.8782
F ×2 at 0.2980 0.5556 0.0778
F ×2 at 0.2828 0.7504 0.4842
Volume 173.1 Å³ per formula unit, formation energy -2.275 eV/atom

W3Te2Se4
Space group P3m1 (No. 156), 9 atoms in the conventional cell
Cell: a = 3.351 Å, c = 29.203 Å
Te ×1 at 0.0000 0.0000 0.5114
Te ×1 at 0.0000 0.0000 0.6395
W ×1 at 0.6667 0.3333 0.1227
W ×1 at 0.6667 0.3333 0.5756
W ×1 at 0.0000 0.0000 0.3427
Se ×1 at 0.6667 0.3333 0.3991
Se ×1 at 0.0000 0.0000 0.0664
Se ×1 at 0.0000 0.0000 0.1791
Se ×1 at 0.6667 0.3333 0.2864
Volume 284.0 Å³ per formula unit, formation energy -0.411 eV/atom
Same arrangement of atoms: Mo3Te2Se4

Ba2YMn3O7
Space group Fmmm (No. 69), 104 atoms in the conventional cell
Cell: a = 7.681 Å, b = 7.998 Å, c = 23.291 Å
Ba ×16 at 0.2500 0.7500 0.4110
Y ×8 at 0.2500 0.7500 0.2500
Mn ×4 at 0.5000 0.5000 0.0000
Mn ×8 at 0.0000 0.0000 0.1694
Mn ×8 at 0.5000 0.0000 0.1756
Mn ×4 at 0.5000 0.0000 0.0000
O ×8 at 0.5000 0.7379 0.0000
O ×16 at 0.7567 0.0000 0.3090
O ×16 at 0.0000 0.7610 0.3106
O ×8 at 0.5000 0.0000 0.4177
O ×8 at 0.0000 0.0000 0.4129
Volume 178.9 Å³ per formula unit, formation energy -2.728 eV/atom

Na2B2Se7
Space group C2/c (No. 15), 44 atoms in the conventional cell
Cell: a = 14.760 Å, b = 6.654 Å, c = 11.748 Å, β = 118.88 °
Na ×8 at 0.1064 0.7787 0.0337
B ×8 at 0.3823 0.2151 0.1497
Se ×4 at 0.5000 0.0145 0.2500
Se ×8 at 0.1225 0.3167 0.0249
Se ×8 at 0.2610 0.1060 0.1681
Se ×8 at 0.4128 0.4982 0.2257
Volume 252.6 Å³ per formula unit, formation energy -0.538 eV/atom

LiNb2O4
Space group Pnnm (No. 58), 14 atoms in the conventional cell
Cell: a = 5.071 Å, b = 10.369 Å, c = 2.925 Å
Li ×2 at 0.0000 0.0000 0.5000
Nb ×4 at 0.3533 0.2434 0.5000
O ×4 at 0.3285 0.6277 0.5000
O ×4 at 0.3020 0.8639 0.5000
Volume 76.9 Å³ per formula unit, formation energy -2.554 eV/atom

Ca3Ga3NbSi2O14
Space group P321 (No. 150), 23 atoms in the conventional cell
Cell: a = 8.068 Å, c = 4.964 Å
Ca ×3 at 0.5758 0.0000 0.0000
Nb ×1 at 0.0000 0.0000 0.0000
Ga ×3 at 0.2542 0.0000 0.5000
Si ×2 at 0.3333 0.6667 0.5511
O ×2 at 0.3333 0.6667 0.2301
O ×6 at 0.1420 0.2246 0.2368
O ×6 at 0.4757 0.1557 0.3098
Volume 279.9 Å³ per formula unit, formation energy -2.994 eV/atom
Same arrangement of atoms: La3Al2Ga3SnO14, Sr3Ga3NbSi2O14, Ca3Ga3TaSi2O14, Ba3Ga3NbSi2O14

AgF3
Space group P6_122 (No. 178), 24 atoms in the conventional cell
Cell: a = 5.040 Å, c = 15.566 Å
Ag ×6 at 0.7384 0.4769 0.7500
F ×12 at 0.8266 0.5113 0.1616
F ×6 at 0.2040 0.0000 0.0000
Volume 57.1 Å³ per formula unit, formation energy -0.901 eV/atom


## Relaxed crystal structures (±0.05 eV per atom)

Yb5Sn3
Space group I4/mcm (No. 140), 32 atoms in the conventional cell
Cell: a = 8.059 Å, c = 15.020 Å
Yb ×4 at 0.0000 0.0000 0.0000; neighbours 6 Sn at 3.18–3.75 Å, 8 Yb at 3.71 Å
Yb ×16 at 0.1720 0.6720 0.3538; neighbours 5 Sn at 3.18–3.37 Å, 11 Yb at 3.59–4.39 Å
Sn ×4 at 0.5000 0.5000 0.2500; neighbours 10 Yb at 3.37–3.75 Å
Sn ×8 at 0.3742 0.8742 0.5000; neighbours 1 Sn at 2.87 Å, 8 Yb at 3.18–3.27 Å
Volume 243.9 Å³ per formula unit, formation energy -5.69 eV per formula unit
Same arrangement of atoms: Ba5Pb3, Eu5Si3, Ba5Sn3, Ca5Hg3

---

Mg6HfTi
Space group Amm2 (No. 38), 16 atoms in the conventional cell
Cell: a = 4.768 Å, b = 9.507 Å, c = 7.408 Å
Hf ×2 at 0.0000 0.0000 0.6485; neighbours 12 Mg at 2.97–3.32 Å, 2 Ti at 3.34–4.07 Å
Mg ×4 at 0.0000 0.2609 0.8749; neighbours 2 Ti at 2.99–3.06 Å, 2 Hf at 2.99–3.05 Å, 8 Mg at 3.02–3.44 Å
Mg ×2 at 0.5000 0.0000 0.8882; neighbours 2 Ti at 2.85 Å, 2 Hf at 2.97 Å, 8 Mg at 3.01–3.44 Å
Mg ×2 at 0.5000 0.0000 0.3641; neighbours 8 Mg at 3.01–3.30 Å, 2 Ti at 3.09 Å, 2 Hf at 3.18 Å
Mg ×4 at 0.5000 0.2431 0.6253; neighbours 8 Mg at 3.01 Å, 2 Hf at 3.32 Å, 2 Ti at 3.42 Å
Ti ×2 at 0.0000 0.5000 0.5990; neighbours 12 Mg at 2.85–3.42 Å, 2 Hf at 3.34–4.07 Å
Volume 167.9 Å³ per formula unit, formation energy 1.00 eV per formula unit

---

MgC2PO6
Space group Pbca (No. 61), 80 atoms in the conventional cell
Cell: a = 9.113 Å, b = 10.726 Å, c = 11.705 Å
Mg ×8 at 0.2317 0.0622 0.9332; neighbours 5 O at 1.93–2.15 Å
P ×8 at 0.4096 0.3071 0.0200; neighbours 3 O at 1.49 Å, 1 C at 1.96 Å
C ×8 at 0.3973 0.1971 0.6868; neighbours 1 O at 1.16 Å, 1 P at 1.96 Å
C ×8 at 0.4846 0.0595 0.7519; neighbours 2 O at 1.20 Å
O ×8 at 0.5619 0.3519 0.9999; neighbours 1 P at 1.49 Å, 1 Mg at 1.96 Å
O ×8 at 0.2885 0.3976 0.9972; neighbours 1 P at 1.49 Å, 1 Mg at 1.93 Å
O ×8 at 0.3806 0.1744 0.9908; neighbours 1 P at 1.49 Å, 1 Mg at 1.93 Å
O ×8 at 0.1103 0.0527 0.7810; neighbours 1 C at 1.21 Å, 1 Mg at 2.10 Å
O ×8 at 0.3989 0.0071 0.8136; neighbours 1 C at 1.20 Å, 1 Mg at 2.15 Å
O ×8 at 0.3433 0.2696 0.7476; neighbours 1 C at 1.16 Å
Volume 143.0 Å³ per formula unit, formation energy -17.04 eV per formula unit

---

Cu7Te6O18F2
Space group P-1 (No. 2), 33 atoms in the conventional cell
Cell: a = 4.965 Å, b = 9.454 Å, c = 9.881 Å, α = 82.11 °, β = 76.58 °, γ = 79.08 °
Cu ×1 at 0.0000 0.0000 0.0000; neighbours 4 O at 1.90–1.95 Å
Cu ×2 at 0.5589 0.1849 0.7880; neighbours 5 O at 1.92–2.42 Å
Cu ×2 at 0.8232 0.4357 0.9265; neighbours 4 O at 1.93–1.99 Å
Cu ×2 at 0.8849 0.6527 0.4304; neighbours 4 O at 1.92–2.18 Å, 1 F at 1.94 Å
Te ×2 at 0.6580 0.7808 0.9093; neighbours 4 O at 1.89–2.44 Å
Te ×2 at 0.3945 0.5729 0.6776; neighbours 3 O at 1.87–1.89 Å
Te ×2 at 0.1717 0.0162 0.6411; neighbours 3 O at 1.85–1.89 Å
O ×2 at 0.6429 0.2685 0.9410; neighbours 1 Te at 1.92 Å, 2 Cu at 1.93–1.96 Å
O ×2 at 0.0736 0.9201 0.8210; neighbours 1 Te at 1.88 Å, 1 Cu at 1.95 Å
O ×2 at 0.2800 0.1201 0.9461; neighbours 2 Cu at 1.90–1.95 Å, 1 Te at 1.92 Å
O ×2 at 0.9379 0.1943 0.6819; neighbours 1 Te at 1.89 Å, 2 Cu at 1.92–1.94 Å
O ×2 at 0.5515 0.5658 0.8344; neighbours 2 Te at 1.88–2.44 Å, 1 Cu at 1.95 Å
O ×2 at 0.7272 0.4963 0.5553; neighbours 1 Te at 1.89 Å, 2 Cu at 1.95–2.18 Å
O ×2 at 0.9451 0.6229 0.9330; neighbours 1 Te at 1.89 Å, 2 Cu at 1.96–1.99 Å
O ×2 at 0.2441 0.4012 0.7298; neighbours 1 Te at 1.87 Å, 2 Cu at 2.00–2.42 Å
O ×2 at 0.5006 0.0745 0.6515; neighbours 1 Te at 1.85 Å, 1 Cu at 1.92 Å
F ×2 at 0.7691 0.7748 0.5828; neighbours 1 Cu at 1.94 Å
Volume 440.9 Å³ per formula unit, formation energy -36.65 eV per formula unit

---

Li4Mn3O7
Space group C2/m (No. 12), 56 atoms in the conventional cell
Cell: a = 5.419 Å, b = 2.800 Å, c = 33.133 Å, β = 91.37 °
Li ×4 at 0.8744 0.5000 0.9385; neighbours 5 O at 1.97–2.14 Å
Li ×4 at 0.5934 0.5000 0.2093; neighbours 6 O at 2.07–2.35 Å
Li ×4 at 0.5500 0.0000 0.3549; neighbours 6 O at 2.08–2.28 Å
Li ×2 at 0.5000 0.5000 0.5000; neighbours 6 O at 2.09–2.26 Å
Li ×2 at 0.5000 0.5000 0.0000; neighbours 6 O at 1.94–2.03 Å
Mn ×4 at 0.6270 0.0000 0.8621; neighbours 6 O at 1.91–2.33 Å, 2 Mn at 2.80 Å
Mn ×4 at 0.8275 0.0000 0.2828; neighbours 6 O at 1.91–2.30 Å, 2 Mn at 2.80 Å
Mn ×4 at 0.7772 0.5000 0.4276; neighbours 6 O at 1.91–2.29 Å, 2 Mn at 2.80 Å
O ×4 at 0.9902 0.0000 0.8937; neighbours 3 Mn at 1.91–2.21 Å, 2 Li at 2.14 Å
O ×4 at 0.8090 0.5000 0.0310; neighbours 6 Li at 1.94–2.03 Å
O ×4 at 0.7535 0.0000 0.1721; neighbours 3 Mn at 1.92–2.33 Å, 3 Li at 2.07–2.19 Å
O ×4 at 0.7039 0.5000 0.3166; neighbours 3 Mn at 1.92–2.30 Å, 3 Li at 2.08–2.24 Å
O ×4 at 0.6520 0.0000 0.4611; neighbours 3 Mn at 1.92–2.29 Å, 3 Li at 2.09–2.26 Å
O ×4 at 0.5990 0.5000 0.6056; neighbours 3 Mn at 1.91–2.29 Å, 3 Li at 2.09–2.28 Å
O ×4 at 0.5460 0.0000 0.7500; neighbours 3 Mn at 1.91–2.28 Å, 3 Li at 2.10–2.35 Å
Volume 125.6 Å³ per formula unit, formation energy -28.59 eV per formula unit

---

CaCoTa2O7
Space group P2_1/c (No. 14), 88 atoms in the conventional cell
Cell: a = 7.417 Å, b = 14.819 Å, c = 11.170 Å, β = 105.61 °
Ca ×4 at 0.4926 0.5110 0.7748; neighbours 8 O at 2.36–3.06 Å
Ca ×4 at 0.1853 0.8635 0.5415; neighbours 7 O at 2.33–2.51 Å
Ta ×4 at 0.6756 0.8794 0.5374; neighbours 4 O at 1.81–1.89 Å
Ta ×4 at 0.0485 0.0282 0.7965; neighbours 5 O at 1.83–2.03 Å
Ta ×4 at 0.0149 0.7358 0.7395; neighbours 6 O at 1.85–2.17 Å
Ta ×4 at 0.6522 0.1256 0.0306; neighbours 4 O at 1.82–1.89 Å
Co ×4 at 0.8085 0.6269 0.4225; neighbours 5 O at 1.96–2.52 Å
Co ×4 at 0.5222 0.7462 0.2535; neighbours 6 O at 2.01–2.33 Å
O ×4 at 0.7002 0.9993 0.5155; neighbours 1 Ta at 1.81 Å, 3 Ca at 2.36–3.06 Å
O ×4 at 0.5076 0.8610 0.6319; neighbours 1 Ta at 1.86 Å, 1 Co at 2.07 Å, 2 Ca at 2.33–2.45 Å
O ×4 at 0.5484 0.8446 0.3804; neighbours 1 Ta at 1.83 Å, 1 Co at 2.01 Å, 1 Ca at 2.43 Å
O ×4 at 0.8252 0.2808 0.5779; neighbours 2 Ta at 1.87–2.17 Å, 1 Ca at 2.51 Å
O ×4 at 0.5194 0.3659 0.3688; neighbours 1 Ta at 1.82 Å, 1 Co at 2.21 Å, 1 Ca at 2.42 Å
O ×4 at 0.4720 0.3787 0.6180; neighbours 1 Ta at 1.86 Å, 2 Co at 2.01–2.33 Å, 1 Ca at 2.61 Å
O ×4 at 0.1688 0.4667 0.7063; neighbours 1 Ta at 1.84 Å, 1 Co at 2.04 Å, 1 Ca at 2.41 Å
O ×4 at 0.8020 0.4683 0.7840; neighbours 1 Ta at 1.83 Å, 2 Ca at 2.36–2.47 Å
O ×4 at 0.7887 0.4831 0.5383; neighbours 2 Ta at 1.89–2.03 Å, 1 Co at 2.52 Å
O ×4 at 0.0472 0.8806 0.3285; neighbours 2 Ta at 1.94–1.97 Å, 1 Ca at 2.34 Å
O ×4 at 0.8116 0.7242 0.3037; neighbours 1 Ta at 1.93 Å, 2 Co at 1.96–2.09 Å
O ×4 at 0.9104 0.6781 0.0931; neighbours 2 Ta at 1.89–2.05 Å, 1 Ca at 2.34 Å
O ×4 at 0.2417 0.7399 0.2068; neighbours 1 Ta at 1.85 Å, 1 Co at 2.01 Å, 1 Ca at 2.35 Å
O ×4 at 0.9112 0.8568 0.1052; neighbours 1 Co at 1.99 Å, 2 Ta at 2.01–2.03 Å
Volume 147.8 Å³ per formula unit, formation energy -30.49 eV per formula unit

---

Na2LiNi3O6
Space group P-1 (No. 2), 12 atoms in the conventional cell
Cell: a = 2.972 Å, b = 6.105 Å, c = 6.599 Å, α = 106.33 °, β = 101.78 °, γ = 92.93 °
Na ×2 at 0.6794 0.8310 0.8311; neighbours 6 O at 2.24–2.31 Å
Li ×1 at 0.0000 0.5000 0.5000; neighbours 6 O at 2.04–2.45 Å
Ni ×1 at 0.0000 0.0000 0.5000; neighbours 6 O at 1.88–2.15 Å
Ni ×2 at 0.6857 0.3356 0.8315; neighbours 6 O at 1.88–2.12 Å
O ×2 at 0.1682 0.5591 0.8553; neighbours 3 Ni at 1.88–2.11 Å, 1 Li at 2.21 Å, 2 Na at 2.25–2.28 Å
O ×2 at 0.7985 0.8915 0.1958; neighbours 3 Ni at 1.88–2.12 Å, 3 Na at 2.28–2.31 Å
O ×2 at 0.4110 0.7646 0.4744; neighbours 3 Ni at 1.89–2.15 Å, 2 Li at 2.04–2.45 Å, 1 Na at 2.24 Å
Volume 111.7 Å³ per formula unit, formation energy -17.24 eV per formula unit

---

Ba2MgSmSbO6
Space group P1 (No. 1), 11 atoms in the conventional cell
Cell: a = 6.022 Å, b = 6.047 Å, c = 7.239 Å, α = 91.01 °, β = 114.17 °, γ = 119.22 °
Ba ×1 at 0.6651 0.8123 0.4681; neighbours 6 O at 2.56–3.55 Å
Ba ×1 at 0.4975 0.2212 0.7182; neighbours 9 O at 2.61–3.48 Å
Sm ×1 at 0.0197 0.0037 0.0180; neighbours 6 O at 2.26–2.44 Å
Mg ×1 at 0.2260 0.5887 0.8025; neighbours 3 O at 1.89 Å
Sb ×1 at 0.8944 0.4389 0.3419; neighbours 3 O at 1.91–1.96 Å
O ×1 at 0.5080 0.3225 0.3003; neighbours 1 Sb at 1.96 Å, 1 Sm at 2.44 Å, 2 Ba at 2.71–3.12 Å
O ×1 at 0.8069 0.2195 0.0967; neighbours 1 Sb at 1.91 Å, 1 Sm at 2.42 Å, 1 Ba at 2.61 Å
O ×1 at 0.0986 0.8203 0.7922; neighbours 1 Mg at 1.89 Å, 1 Sm at 2.28 Å, 3 Ba at 2.68–3.47 Å
O ×1 at 0.9752 0.2290 0.7725; neighbours 1 Mg at 1.89 Å, 1 Sm at 2.27 Å, 3 Ba at 2.56–3.35 Å
O ×1 at 0.5614 0.6827 0.7810; neighbours 1 Mg at 1.89 Å, 1 Sm at 2.26 Å, 3 Ba at 2.62–3.48 Å
O ×1 at 0.0076 0.7862 0.2941; neighbours 1 Sb at 1.95 Å, 1 Sm at 2.42 Å, 3 Ba at 2.88–3.55 Å
Volume 202.0 Å³ per formula unit, formation energy -30.01 eV per formula unit


## Crystal structures of SrYb3 (±7 meV/atom)

1) Fm-3m, 170.9 Å³ per formula unit, energy above the lowest 8 meV/atom
   Sr: 14 Yb at 3.81–4.40 Å
   Yb: 10 Yb at 3.81–4.40 Å, 4 Sr at 3.81 Å
   Yb: 8 Yb at 3.81 Å, 6 Sr at 4.40 Å
2) Pm-3m, 177.1 Å³ per formula unit, energy above the lowest 2 meV/atom
   Sr: 12 Yb at 3.97 Å
   Yb: 8 Yb at 3.97 Å, 4 Sr at 3.97 Å
3) P6_3/mmc, 176.4 Å³ per formula unit, energy above the lowest 0 meV/atom
   Sr: 12 Yb at 3.98 Å
   Yb: 8 Yb at 3.91–4.05 Å, 4 Sr at 3.98 Å